Crystal structures (calculated, machine-learned potential, ±5 kJ/mol per atom)

MgNdSe3
Space group P-1 (No. 2), 10 atoms in the conventional cell
Cell: a = 5.470 Å, b = 7.335 Å, c = 7.646 Å, α = 63.27 °, β = 74.29 °, γ = 69.74 °
Nd ×2 at 0.8782 0.3903 0.3320
Mg ×2 at 0.6740 0.1361 0.0353
Se ×2 at 0.3179 0.5504 0.2990
Se ×2 at 0.1627 0.2045 0.0378
Se ×2 at 0.2861 0.9989 0.5903
Volume 127.3 Å³ per formula unit, formation energy -802 kJ/mol

---

TbAlO3
Space group Pnma (No. 62), 20 atoms in the conventional cell
Cell: a = 5.287 Å, b = 7.378 Å, c = 5.201 Å
Tb ×4 at 0.5446 0.7500 0.0095
Al ×4 at 0.5000 0.5000 0.5000
O ×8 at 0.7896 0.9594 0.2897
O ×4 at 0.9823 0.7500 0.9232
Volume 50.7 Å³ per formula unit, formation energy -1804 kJ/mol

---

Li3SmSb2
Space group P-3m1 (No. 164), 6 atoms in the conventional cell
Cell: a = 4.527 Å, c = 7.205 Å
Li ×2 at 0.6667 0.3333 0.3529
Li ×1 at 0.0000 0.0000 0.5000
Sm ×1 at 0.0000 0.0000 0.0000
Sb ×2 at 0.6667 0.3333 0.7486
Volume 127.9 Å³ per formula unit, formation energy -564 kJ/mol
Same arrangement of atoms: Li3HoSb2, Li3LaSb2, Li3YBi2, Li3GdBi2

---

HoAu2In
Space group Fm-3m (No. 225), 16 atoms in the conventional cell
Cell: a = 6.841 Å
Ho ×4 at 0.0000 0.0000 0.0000
In ×4 at 0.0000 0.0000 0.5000
Au ×8 at 0.7500 0.2500 0.7500
Volume 80.0 Å³ per formula unit, formation energy -285 kJ/mol
Same arrangement of atoms: YbPrZn2, YErTl2, YbEuHg2, MgLuTl2

---

Ca3In2N4
Space group Pnna (No. 52), 36 atoms in the conventional cell
Cell: a = 5.958 Å, b = 10.793 Å, c = 9.013 Å
Ca ×8 at 0.6076 0.6561 0.9079
Ca ×4 at 0.7500 0.0000 0.8984
In ×4 at 0.7500 0.0000 0.2390
In ×4 at 0.6428 0.7500 0.2500
N ×8 at 0.9146 0.8537 0.1174
N ×8 at 0.4726 0.9062 0.3476
Volume 144.9 Å³ per formula unit, formation energy -398 kJ/mol

---

NiW3N
Space group Pnma (No. 62), 20 atoms in the conventional cell
Cell: a = 6.201 Å, b = 7.881 Å, c = 5.145 Å
Ni ×4 at 0.3913 0.2500 0.0560
W ×8 at 0.1902 0.0512 0.3546
W ×4 at 0.5138 0.2500 0.6096
N ×4 at 0.0000 0.0000 0.0000
Volume 62.9 Å³ per formula unit, formation energy 14 kJ/mol